## Crystal structures (computed, ±5 kJ/mol per atom)

Eu
Space group I4/mmm (No. 139), 2 atoms in the conventional cell
Cell: a = 4.508 Å, c = 4.560 Å
Eu ×2 at 0.0000 0.0000 0.0000
Volume 46.3 Å³ per formula unit, formation energy 0 kJ/mol

ReTl
Space group Imma (No. 74), 8 atoms in the conventional cell
Cell: a = 2.862 Å, b = 4.778 Å, c = 11.389 Å
Tl ×4 at 0.5000 0.2500 0.3999
Re ×4 at 0.0000 0.7500 0.3427
Volume 38.9 Å³ per formula unit, formation energy 175 kJ/mol

Li2CuMn3O8
Space group P1 (No. 1), 56 atoms in the conventional cell
Cell: a = 8.125 Å, b = 8.137 Å, c = 8.200 Å, α = 90.30 °, β = 90.31 °, γ = 90.03 °
Li ×1 at 0.9934 0.0044 0.0000
Li ×1 at 0.7563 0.2492 0.2461
Li ×1 at 0.2500 0.2549 0.7480
Li ×1 at 0.0053 0.4947 0.5053
Li ×1 at 0.5014 0.5006 0.9995
Li ×1 at 0.7443 0.7443 0.7549
Li ×1 at 0.2544 0.7562 0.2510
Li ×1 at 0.4949 0.9943 0.4950
Mn ×1 at 0.8701 0.1215 0.6290
Mn ×1 at 0.6160 0.1309 0.8710
Mn ×1 at 0.3752 0.1326 0.1173
Mn ×1 at 0.6192 0.3707 0.6199
Mn ×1 at 0.3776 0.3751 0.3665
Mn ×1 at 0.1324 0.3775 0.1196
Mn ×1 at 0.6287 0.6161 0.3696
Mn ×1 at 0.8803 0.6208 0.1290
Mn ×1 at 0.1306 0.6291 0.8840
Mn ×1 at 0.8759 0.8700 0.3798
Mn ×1 at 0.1211 0.8761 0.6351
Mn ×1 at 0.3728 0.8786 0.8800
Cu ×1 at 0.1264 0.1233 0.3750
Cu ×1 at 0.8740 0.3752 0.8755
Cu ×1 at 0.3729 0.6241 0.6245
Cu ×1 at 0.6257 0.8764 0.1267
O ×1 at 0.8799 0.1018 0.3957
O ×1 at 0.0972 0.1056 0.6436
O ×1 at 0.3830 0.1147 0.8833
O ×1 at 0.8469 0.1327 0.8598
O ×1 at 0.6059 0.1449 0.0959
O ×1 at 0.6319 0.1340 0.6334
O ×1 at 0.3705 0.1404 0.3476
O ×1 at 0.1443 0.1512 0.1073
O ×1 at 0.8545 0.3529 0.6306
O ×1 at 0.6042 0.3594 0.8430
O ×1 at 0.3660 0.3659 0.1344
O ×1 at 0.3861 0.3786 0.5945
O ×1 at 0.1464 0.3691 0.3538
O ×1 at 0.6151 0.3811 0.3849
O ×1 at 0.9023 0.3882 0.1178
O ×1 at 0.1438 0.4041 0.8934
O ×1 at 0.6170 0.6025 0.6041
O ×1 at 0.4018 0.6044 0.3565
O ×1 at 0.1161 0.6161 0.1174
O ×1 at 0.6549 0.6065 0.1428
O ×1 at 0.8939 0.6193 0.8990
O ×1 at 0.8682 0.6334 0.3655
O ×1 at 0.1312 0.6408 0.6527
O ×1 at 0.3599 0.6542 0.8930
O ×1 at 0.6418 0.8490 0.3682
O ×1 at 0.8726 0.8561 0.1499
O ×1 at 0.1348 0.8654 0.8687
O ×1 at 0.1101 0.8789 0.4038
O ×1 at 0.3527 0.8715 0.6473
O ×1 at 0.8831 0.8835 0.6161
O ×1 at 0.6040 0.8945 0.8831
O ×1 at 0.3808 0.9029 0.1106
Volume 135.5 Å³ per formula unit, formation energy -2537 kJ/mol

Mg3As2O8
Space group P2_1/c (No. 14), 52 atoms in the conventional cell
Cell: a = 6.514 Å, b = 8.796 Å, c = 10.938 Å, β = 93.05 °
Mg ×4 at 0.5862 0.2075 0.0753
Mg ×4 at 0.7395 0.8491 0.1347
Mg ×4 at 0.8851 0.4661 0.1202
As ×4 at 0.6042 0.0567 0.3544
As ×4 at 0.9113 0.6192 0.3606
O ×4 at 0.5435 0.2343 0.3950
O ×4 at 0.5769 0.4262 0.1185
O ×4 at 0.6267 0.0446 0.2022
O ×4 at 0.7139 0.6346 0.4542
O ×4 at 0.8253 1.0000 0.4265
O ×4 at 0.8283 0.6640 0.2168
O ×4 at 0.8991 0.2373 0.0910
O ×4 at 0.9798 0.4391 0.3403
Volume 156.5 Å³ per formula unit, formation energy -2984 kJ/mol

MgCe2
Space group P-62m (No. 189), 6 atoms in the conventional cell
Cell: a = 5.877 Å, c = 5.850 Å
Ce ×3 at 0.0000 0.6407 0.5000
Ce ×1 at 0.0000 0.0000 0.0000
Mg ×2 at 0.6667 0.3333 0.0000
Volume 87.5 Å³ per formula unit, formation energy -4 kJ/mol

CsMg14Bi
Space group P-6m2 (No. 187), 16 atoms in the conventional cell
Cell: a = 6.618 Å, c = 10.830 Å
Cs ×1 at 0.6667 0.3333 0.0000
Mg ×3 at 0.6757 0.8378 0.0000
Mg ×3 at 0.6551 0.8275 0.5000
Mg ×6 at 0.8409 0.1591 0.2670
Mg ×2 at 0.3333 0.6667 0.2434
Bi ×1 at 0.6667 0.3333 0.5000
Volume 410.8 Å³ per formula unit, formation energy 222 kJ/mol

## Crystal structures (±3 kJ/mol per atom)

Li2VO2F
Space group Immm (No. 71), 12 atoms in the conventional cell
Cell: a = 2.872 Å, b = 4.100 Å, c = 8.933 Å
Li ×4 at 0.0000 0.0000 0.6907
V ×2 at 0.5000 0.5000 0.5000
O ×4 at 0.5000 0.0000 0.8488
F ×2 at 0.0000 0.5000 0.0000
Volume 52.6 Å³ per formula unit, formation energy -1523 kJ/mol

---

LaNb3P6O24
Space group P3 (No. 143), 102 atoms in the conventional cell
Cell: a = 8.717 Å, c = 22.722 Å
La ×1 at 0.0000 0.0000 0.3681
La ×1 at 0.6667 0.3333 0.7044
La ×1 at 0.6667 0.3333 0.1982
Nb ×1 at 0.0000 0.0000 0.8628
Nb ×1 at 0.0000 0.0000 0.6431
Nb ×1 at 0.0000 0.0000 0.1454
Nb ×1 at 0.6667 0.3333 0.9741
Nb ×1 at 0.6667 0.3333 0.4799
Nb ×1 at 0.3333 0.6667 0.0190
Nb ×1 at 0.3333 0.6667 0.5296
Nb ×1 at 0.3333 0.6667 0.3130
Nb ×1 at 0.3333 0.6667 0.8053
P ×3 at 0.2597 0.9610 0.2488
P ×3 at 0.2459 0.2741 0.7536
P ×3 at 0.9567 0.3352 0.5863
P ×3 at 0.9491 0.6243 0.0763
P ×3 at 0.6133 0.6567 0.9126
P ×3 at 0.5748 0.9455 0.4209
O ×3 at 0.2149 0.0496 0.2962
O ×3 at 0.1363 0.1956 0.8098
O ×3 at 0.7954 0.9248 0.6989
O ×3 at 0.7931 0.8635 0.1931
O ×3 at 0.9013 0.3988 0.6383
O ×3 at 0.8855 0.4973 0.1252
O ×3 at 0.4621 0.2929 0.0201
O ×3 at 0.4690 0.1573 0.5317
O ×3 at 0.5268 0.6895 0.9650
O ×3 at 0.4755 0.8627 0.4785
O ×3 at 0.1240 0.5695 0.3693
O ×3 at 0.1368 0.4909 0.8571
O ×3 at 0.0821 0.8110 0.4150
O ×3 at 0.0002 0.1918 0.9086
O ×3 at 0.9408 0.1503 0.5986
O ×3 at 0.9573 0.7999 0.0887
O ×3 at 0.7571 0.1554 0.7538
O ×3 at 0.6111 0.5519 0.2300
O ×3 at 0.6175 0.4851 0.9204
O ×3 at 0.6374 0.1448 0.4294
O ×3 at 0.3371 0.4770 0.0588
O ×3 at 0.3057 0.8448 0.5738
O ×3 at 0.2218 0.7722 0.2693
O ×3 at 0.3083 0.4749 0.7577
Volume 498.5 Å³ per formula unit, formation energy -8965 kJ/mol

---

K3Ba2Pr2Bi3O15
Space group R-3m (No. 166), 150 atoms in the conventional cell
Cell: a = 5.999 Å, c = 73.517 Å
K ×6 at 0.3333 0.6667 0.2144
K ×6 at 0.6667 0.3333 0.2816
K ×6 at 0.6667 0.3333 0.4846
Ba ×6 at 0.0000 0.0000 0.2481
Ba ×6 at 0.0000 0.0000 0.3506
Pr ×6 at 0.6667 0.3333 0.2315
Pr ×6 at 0.0000 0.0000 0.2988
Bi ×6 at 0.6667 0.3333 0.5320
Bi ×6 at 0.3333 0.6667 0.2655
Bi ×3 at 0.6667 0.3333 0.3333
Bi ×3 at 0.0000 0.0000 0.5000
O ×18 at 0.4981 0.9962 0.2499
O ×18 at 0.3167 0.1583 0.2164
O ×18 at 0.8330 0.6661 0.3176
O ×18 at 0.6553 0.8277 0.2828
O ×18 at 0.8342 0.6683 0.5164
Volume 381.8 Å³ per formula unit, formation energy -5040 kJ/mol

---

LiMn3O4
Space group P2/m (No. 10), 16 atoms in the conventional cell
Cell: a = 3.078 Å, b = 8.410 Å, c = 6.151 Å, β = 91.63 °
Li ×1 at 0.0000 0.0000 0.5000
Li ×1 at 0.0000 0.5000 0.0000
Mn ×1 at 0.0000 0.0000 0.0000
Mn ×1 at 0.0000 0.5000 0.5000
Mn ×4 at 0.4955 0.7510 0.7530
O ×2 at 0.5563 0.5000 0.2707
O ×2 at 0.4937 0.0000 0.7527
O ×2 at 0.0000 0.7320 0.5000
O ×2 at 0.0000 0.2545 0.0000
Volume 79.6 Å³ per formula unit, formation energy -1609 kJ/mol